Crystal structures (calculated, machine-learned potential, ±0.04 eV/atom)

MgTi4O8
Space group C2/m (No. 12), 26 atoms in the conventional cell
Cell: a = 9.693 Å, b = 5.821 Å, c = 6.702 Å, β = 130.44 °
Mg ×2 at 0.0000 0.0000 0.5000
Ti ×4 at 0.1836 0.5000 0.4539
Ti ×4 at 0.7500 0.2500 0.0000
O ×8 at 0.7892 0.2316 0.3554
O ×4 at 0.9185 0.0000 0.1449
O ×4 at 0.0512 0.5000 0.8132
Volume 143.9 Å³ per formula unit, formation energy −3.126 eV/atom

---

Th2Se3
Space group Pnma (No. 62), 20 atoms in the conventional cell
Cell: a = 11.268 Å, b = 4.009 Å, c = 11.343 Å
Th ×4 at 0.9752 0.2500 0.1843
Th ×4 at 0.1989 0.7500 0.4862
Se ×4 at 0.0526 0.2500 0.6218
Se ×4 at 0.1222 0.7500 0.0570
Se ×4 at 0.2162 0.2500 0.2947
Volume 128.1 Å³ per formula unit, formation energy −1.978 eV/atom

---

Fe6O5F7
Space group P1 (No. 1), 18 atoms in the conventional cell
Cell: a = 4.648 Å, b = 5.554 Å, c = 7.659 Å, α = 85.80 °, β = 89.35 °, γ = 88.94 °
Fe ×1 at 0.5305 0.8472 0.6700
Fe ×1 at 0.5333 0.5074 0.0004
Fe ×1 at 0.4569 0.1870 0.3500
Fe ×1 at 0.9873 0.3238 0.6779
Fe ×1 at 0.0104 0.6509 0.3103
Fe ×1 at 0.9747 0.9851 0.9927
O ×1 at 0.7977 0.0441 0.7628
O ×1 at 0.7994 0.6924 0.1063
O ×1 at 0.6965 0.5415 0.7656
O ×1 at 0.2978 0.1307 0.5697
O ×1 at 0.3061 0.4605 0.2272
F ×1 at 0.8024 0.3676 0.4325
F ×1 at 0.6981 0.1958 0.1151
F ×1 at 0.7033 0.8710 0.4259
F ×1 at 0.3040 0.7977 0.8979
F ×1 at 0.2062 0.9606 0.2340
F ×1 at 0.1897 0.6327 0.5571
F ×1 at 0.2055 0.3040 0.9047
Volume 197.2 Å³ per formula unit, formation energy −2.113 eV/atom

* * *

Crystal structures (±5 kJ/mol per atom)

Er5NiPb3
Space group P6_3/mcm (No. 193), 18 atoms in the conventional cell
Cell: a = 8.964 Å, c = 6.525 Å
Er ×6 at 0.0000 0.7574 0.7500; neighbours 2 Ni at 2.72 Å, 5 Pb at 3.11–3.54 Å, 10 Er at 3.77–3.92 Å
Er ×4 at 0.3333 0.6667 0.5000; neighbours 6 Pb at 3.19 Å, 8 Er at 3.26–3.83 Å
Ni ×2 at 0.0000 0.0000 0.0000; neighbours 6 Er at 2.72 Å
Pb ×6 at 0.3972 0.3972 0.2500; neighbours 9 Er at 3.11–3.54 Å
Volume 227.0 Å³ per formula unit, formation energy -586 kJ/mol
Same arrangement of atoms: Tb5BSi3, La5Pb3P, Al3Hf5N, La5NiGe3

Mn5FeP6O24
Space group P1 (No. 1), 36 atoms in the conventional cell
Cell: a = 8.374 Å, b = 8.392 Å, c = 8.407 Å, α = 60.37 °, β = 60.46 °, γ = 89.88 °
Mn ×1 at 0.0019 0.9993 0.9976; neighbours 6 O at 2.11–2.21 Å
Mn ×1 at 0.9298 0.6439 0.7129; neighbours 6 O at 1.82–1.94 Å
Mn ×1 at 0.4996 0.5001 0.9971; neighbours 6 O at 2.19–2.26 Å
Mn ×1 at 0.5714 0.8559 0.2891; neighbours 6 O at 1.88–2.16 Å
Mn ×1 at 0.0698 0.3575 0.2859; neighbours 6 O at 1.82–1.93 Å
Fe ×1 at 0.4319 0.1459 0.7121; neighbours 6 O at 1.90–2.09 Å
P ×1 at 0.7508 0.5416 0.2069; neighbours 4 O at 1.50–1.56 Å
P ×1 at 0.7588 0.2550 0.7829; neighbours 4 O at 1.51–1.56 Å
P ×1 at 0.7519 0.9606 0.4983; neighbours 4 O at 1.50–1.56 Å
P ×1 at 0.2458 0.0377 0.5013; neighbours 4 O at 1.51–1.56 Å
P ×1 at 0.2469 0.7473 0.2156; neighbours 4 O at 1.51–1.56 Å
P ×1 at 0.2452 0.4562 0.7971; neighbours 4 O at 1.49–1.57 Å
O ×1 at 0.9363 0.3229 0.5549; neighbours 1 P at 1.52 Å, 1 Mn at 1.82 Å
O ×1 at 0.9333 0.1239 0.3766; neighbours 1 P at 1.52 Å, 1 Mn at 1.85 Å
O ×1 at 0.9377 0.5051 0.1821; neighbours 1 P at 1.53 Å, 1 Mn at 1.84 Å
O ×1 at 0.7633 0.7358 0.1830; neighbours 1 P at 1.54 Å, 2 Mn at 1.97–2.20 Å
O ×1 at 0.5695 0.3805 0.4164; neighbours 1 P at 1.50 Å, 1 Fe at 1.93 Å
O ×1 at 0.7428 0.5684 0.0140; neighbours 1 P at 1.56 Å, 2 Mn at 1.94–2.21 Å
O ×1 at 0.7850 0.0946 0.9517; neighbours 1 P at 1.51 Å, 2 Mn at 2.11–2.16 Å
O ×1 at 0.7457 0.4232 0.8163; neighbours 1 P at 1.56 Å, 2 Mn at 1.91–2.20 Å
O ×1 at 0.4311 0.0088 0.3675; neighbours 1 P at 1.51 Å, 1 Mn at 1.88 Å
O ×1 at 0.7459 0.7621 0.6710; neighbours 1 P at 1.56 Å, 2 Mn at 1.91–2.26 Å
O ×1 at 0.2309 0.0497 0.6830; neighbours 1 P at 1.52 Å, 1 Fe at 2.04 Å, 1 Mn at 2.18 Å
O ×1 at 0.4333 0.7989 0.1919; neighbours 1 P at 1.51 Å, 1 Mn at 1.88 Å
O ×1 at 0.5700 0.1981 0.8141; neighbours 1 P at 1.51 Å, 1 Fe at 1.90 Å
O ×1 at 0.7659 0.9472 0.3162; neighbours 1 P at 1.54 Å, 2 Mn at 1.96–2.21 Å
O ×1 at 0.2546 0.2371 0.3266; neighbours 1 P at 1.56 Å, 2 Mn at 1.92–2.26 Å
O ×1 at 0.5660 0.9866 0.6314; neighbours 1 P at 1.50 Å, 1 Fe at 1.91 Å
O ×1 at 0.2571 0.5789 0.1827; neighbours 1 P at 1.56 Å, 2 Mn at 1.93–2.21 Å
O ×1 at 0.2296 0.9117 0.0385; neighbours 1 P at 1.52 Å, 1 Fe at 2.09 Å, 1 Mn at 2.16 Å
O ×1 at 0.2516 0.4297 0.9915; neighbours 1 P at 1.57 Å, 2 Mn at 1.90–2.19 Å
O ×1 at 0.4310 0.6105 0.5931; neighbours 1 P at 1.49 Å, 1 Mn at 2.00 Å
O ×1 at 0.2259 0.2611 0.8256; neighbours 1 P at 1.53 Å, 1 Fe at 2.03 Å, 1 Mn at 2.15 Å
O ×1 at 0.0622 0.5017 0.8165; neighbours 1 P at 1.53 Å, 1 Mn at 1.82 Å
O ×1 at 0.0628 0.8782 0.6196; neighbours 1 P at 1.52 Å, 1 Mn at 1.83 Å
O ×1 at 0.0651 0.6844 0.4390; neighbours 1 P at 1.53 Å, 1 Mn at 1.83 Å
Volume 423.4 Å³ per formula unit, formation energy -7939 kJ/mol